A2LiSbF6 (Fm-3m), A = K, Rb and Cs (computed, from a machine-learned potential, ±3 kJ/mol per atom)

| compound | a (Å) | formation energy (kJ/mol) |
| --- | --- | --- |
| K2LiSbF6 | 8.393 | −2656 |
| Rb2LiSbF6 | 8.527 | −2669 |
| Cs2LiSbF6 | 8.781 | −2665 |

---

R2LiTbCl6 (Fm-3m), R = K, Rb and Cs (±0.7 kcal/mol per atom)

compound    a (Å)   volume per formula unit (Å³)  R–Cl distance (Å)  formation energy (kcal/mol)
K2LiTbCl6   10.206  265.8                         3.61               -549
Rb2LiTbCl6  10.263  270.2                         3.63               -559
Cs2LiTbCl6  10.384  280.0                         3.67               -572